PmAHg2, A = Pr, Nd, Sm, Gd and Dy, space group Fm-3m (No. 225) (calculated, machine-learned potential, ±1.2 kcal/mol per atom)

compound  a (Å)  volume per formula unit (Å³)  A–Hg distance (Å)  energy of formation (kcal/mol)
PmPrHg2   7.516  106.1                         3.25               -58
PmNdHg2   7.494  105.2                         3.25               -59
PmSmHg2   7.468  104.1                         3.23               -60
PmGdHg2   7.430  102.5                         3.22               -59
PmDyHg2   7.396  101.1                         3.20               -59

PmAZn2, A = Pr, Nd, Sm, Eu, Dy, Ho, Er and Lu, space group Fm-3m (No. 225) (±0.05 eV per atom)

compound,a (Å),A–Zn distance (Å),energy of formation (eV per formula unit)
PmPrZn2,7.273,3.15,-1.38
PmNdZn2,7.251,3.14,-1.40
PmSmZn2,7.217,3.12,-1.43
PmEuZn2,7.369,3.19,-1.03
PmDyZn2,7.156,3.10,-1.44
PmHoZn2,7.142,3.09,-1.44
PmErZn2,7.130,3.09,-1.43
PmLuZn2,7.103,3.08,-1.35

MPt2, M = La, Ce, Pr, Nd, Gd, Tb, Dy, Tm and Yb, space group Fd-3m (No. 227) (±5 kJ/mol per atom)

compound	a (Å)	M–Pt distance (Å)	formation energy from the elements (kJ/mol)
LaPt2	7.761	3.22	-298
CePt2	7.699	3.19	-314
PrPt2	7.694	3.19	-314
NdPt2	7.675	3.18	-316
GdPt2	7.622	3.16	-313
TbPt2	7.597	3.15	-321
DyPt2	7.581	3.14	-325
TmPt2	7.546	3.13	-323
YbPt2	7.569	3.14	-269

EPtAl, E = La, Ce, Pr, Nd, Sm, Tb, Dy, Ho, Er, Tm and Lu, space group Pnma (No. 62) (±0.05 eV/atom)

LaPtAl: a 7.230 Å; b 4.496 Å; c 7.882 Å; volume per formula unit 64.0 Å³; E–Pt distance 2.94 Å; energy of formation -1.019 eV/atom. CePtAl: a 7.118 Å; b 4.428 Å; c 7.831 Å; volume per formula unit 61.7 Å³; E–Pt distance 2.92 Å; energy of formation -1.080 eV/atom. PrPtAl: a 7.120 Å; b 4.450 Å; c 7.783 Å; volume per formula unit 61.7 Å³; E–Pt distance 2.92 Å; energy of formation -1.079 eV/atom. NdPtAl: a 7.076 Å; b 4.435 Å; c 7.767 Å; volume per formula unit 60.9 Å³; E–Pt distance 2.90 Å; energy of formation -1.093 eV/atom. SmPtAl: a 7.020 Å; b 4.398 Å; c 7.732 Å; volume per formula unit 59.7 Å³; E–Pt distance 2.89 Å; energy of formation -1.121 eV/atom. TbPtAl: a 6.920 Å; b 4.366 Å; c 7.700 Å; volume per formula unit 58.1 Å³; E–Pt distance 2.87 Å; energy of formation -1.154 eV/atom. DyPtAl: a 6.881 Å; b 4.353 Å; c 7.687 Å; volume per formula unit 57.6 Å³; E–Pt distance 2.86 Å; energy of formation -1.174 eV/atom. HoPtAl: a 6.842 Å; b 4.348 Å; c 7.674 Å; volume per formula unit 57.1 Å³; E–Pt distance 2.85 Å; energy of formation -1.184 eV/atom. ErPtAl: a 6.812 Å; b 4.339 Å; c 7.667 Å; volume per formula unit 56.7 Å³; E–Pt distance 2.84 Å; energy of formation -1.190 eV/atom. TmPtAl: a 6.786 Å; b 4.335 Å; c 7.654 Å; volume per formula unit 56.3 Å³; E–Pt distance 2.84 Å; energy of formation -1.187 eV/atom. LuPtAl: a 6.692 Å; b 4.337 Å; c 7.636 Å; volume per formula unit 55.4 Å³; E–Pt distance 2.81 Å; energy of formation -1.181 eV/atom.